Mixtures of solids and their lowest-energy products at 0 K (calculated, from a machine-learned potential)

Gd2S3 + Tc: no products of lower energy found
NiBr2 + KBr: no products of lower energy found
PdO + Re2O7: no products of lower energy found
3 RuO2 + 4 Y = 3 Ru + 2 Y2O3   -697 ± 6 kcal/mol
2 SbI3 + 3 Zn = 2 Sb + 3 ZnI2   -95 ± 5 kcal/mol
Bi2Te3 + EuTe: no products of lower energy found
3 Tl2O + As2O5 = 2 Tl3AsO4   -96 ± 6 kcal/mol
Er2S3 + P2S5 = 2 ErPS4   -33 ± 6 kcal/mol
Al2O3 + Rh2O3: no products of lower energy found
CaSe + HgSe: no products of lower energy found


ErF3 + U: no products of lower energy found
ThF4 + IrF4: no products of lower energy found
WS2 + 2 Ca -> W + 2 CaS   -7.16 ± 0.17 eV
4 MnS + 3 Zr -> 4 Mn + Zr3S4   -3.69 ± 0.4 eV
PI3 + 3 Na -> P + 3 NaI   -8.77 ± 0.14 eV
Tm2Te3 + SnTe: no products of lower energy found


3 TaBr5 + 5 Tm ⟶ 3 Ta + 5 TmBr3
Formation energies (eV): TaBr5 -6.012; Tm 0.000; Ta 0.000; TmBr3 -8.069.
ΔE = 3×(0.000) + 5×(-8.069) − 3×(-6.012) − 5×(0.000) ≈ -22.31 ± 0.5 eV

CsBr + Li: no products of lower energy found


ReS2 + In2S3: no products of lower energy found
EuBr2 + ZrBr4: no products of lower energy found
BeF2 + WF6: no products of lower energy found
AlCl3 + Y ⟶ Al + YCl3   -3.18 ± 0.1 eV


5 Fe2O3 + 6 Ta -> 10 Fe + 3 Ta2O5   −2066 ± 60 kJ/mol
MnTe + Sn: no products of lower energy found
YF3 + BF3: no products of lower energy found
AcCl3 + MoCl6: no products of lower energy found
3 FeCl2 + 2 Nd -> 3 Fe + 2 NdCl3   −1039 ± 20 kJ/mol
KBr + Sc: no products of lower energy found
4 GeSe + 2 Pt -> Ge + GeSe2 + 2 PtGeSe   −256 ± 40 kJ/mol
BN + Mg: no products of lower energy found
SnBr4 + ZrBr4: no products of lower energy found
TaBr5 + FeBr3: no products of lower energy found


Mn3N2 + 2 Sc -> 3 Mn + 2 ScN   -6.78 ± 0.6 eV
Lu2S3 + 3 Ba -> 2 Lu + 3 BaS   -3.03 ± 0.3 eV